## Crystal structures (computed, ±0.03 eV/atom)

### NaBiSe2
Space group Fdd2 (No. 43), 32 atoms in the conventional cell
Cell: a = 8.363 Å, b = 11.992 Å, c = 8.449 Å
Na ×8 at 0.2500 0.7500 0.0005; neighbours 6 Se at 2.96–3.06 Å
Bi ×8 at 0.2500 0.7500 0.4774; neighbours 6 Se at 2.72–3.23 Å
Se ×16 at 0.7415 0.4946 0.5111; neighbours 3 Bi at 2.72–3.23 Å, 3 Na at 2.96–3.06 Å
Volume 105.9 Å³ per formula unit, formation energy -0.739 eV/atom

### NaBiSe2
Space group R-3m (No. 166), 12 atoms in the conventional cell
Cell: a = 4.157 Å, c = 20.984 Å
Na ×3 at 0.6667 0.3333 0.8333; neighbours 6 Se at 3.00 Å
Bi ×3 at 0.3333 0.6667 0.6667; neighbours 6 Se at 2.94 Å
Se ×6 at 0.3333 0.6667 0.9191; neighbours 3 Bi at 2.94 Å, 3 Na at 3.00 Å
Volume 104.7 Å³ per formula unit, formation energy -0.747 eV/atom

### NaBiTe2
Space group R-3m (No. 166), 12 atoms in the conventional cell
Cell: a = 4.419 Å, c = 22.508 Å
Na ×3 at 0.3333 0.6667 0.1667; neighbours 6 Te at 3.20 Å
Bi ×3 at 0.6667 0.3333 0.3333; neighbours 6 Te at 3.13 Å
Te ×6 at 0.6667 0.3333 0.0805; neighbours 3 Bi at 3.13 Å, 3 Na at 3.20 Å
Volume 126.9 Å³ per formula unit, formation energy -0.544 eV/atom

### NaBiTe2
Space group Cm (No. 8), 8 atoms in the conventional cell
Cell: a = 6.326 Å, b = 6.279 Å, c = 6.508 Å, β = 93.17 °
Na ×2 at 0.4864 0.5000 0.0175; neighbours 6 Te at 3.14–3.31 Å
Bi ×2 at 0.0291 0.5000 0.4445; neighbours 5 Te at 2.82–3.42 Å
Te ×2 at 0.5000 0.5000 0.5264; neighbours 4 Bi at 3.00–3.42 Å, 2 Na at 3.20–3.31 Å
Te ×2 at 0.9851 0.5000 0.0116; neighbours 1 Bi at 2.82 Å, 4 Na at 3.14–3.17 Å
Volume 129.1 Å³ per formula unit, formation energy -0.510 eV/atom